## Crystal structures (calculated, ±0.03 eV per atom)

### TiSnSiS2O12
Space group P1 (No. 1), 102 atoms in the conventional cell
Cell: a = 8.462 Å, b = 8.480 Å, c = 22.193 Å, α = 90.08 °, β = 90.16 °, γ = 119.88 °
Ti: neighbours 6 O at 1.75–2.14 Å
Si: neighbours 4 O at 1.59–1.65 Å
Sn: neighbours 6 O at 1.88–2.13 Å
S: neighbours 4 O at 1.44–1.49 Å
O: neighbours 0 to 1 S at 1.44–1.49 Å, 0 to 1 Ti at 1.75–2.14 Å, 0 to 1 Si at 1.59–1.65 Å, 0 to 1 Sn at 1.88–2.13 Å
Volume 230.1 Å³ per formula unit, formation energy -36.29 eV per formula unit

### Y2Sn2SiS5O24
Space group P1 (No. 1), 102 atoms in the conventional cell
Cell: a = 8.758 Å, b = 8.766 Å, c = 22.292 Å, α = 89.71 °, β = 89.27 °, γ = 60.20 °
Y: neighbours 6 to 7 O at 2.03–2.47 Å
Si: neighbours 4 O at 1.59–1.66 Å
Sn: neighbours 6 O at 1.89–2.16 Å
S: neighbours 4 O at 1.44–1.50 Å
O: neighbours 0 to 1 S at 1.44–1.50 Å, 0 to 2 Y at 2.03–2.47 Å, 0 to 1 Sn at 1.89–2.16 Å, 0 to 1 Si at 1.59–1.66 Å
Volume 495.0 Å³ per formula unit, formation energy -72.19 eV per formula unit

### ZnSn3SiS5O24
Space group P1 (No. 1), 102 atoms in the conventional cell
Cell: a = 8.442 Å, b = 8.494 Å, c = 22.079 Å, α = 89.81 °, β = 89.68 °, γ = 60.34 °
Zn: neighbours 6 O at 1.85–2.29 Å
Si: neighbours 4 O at 1.55–1.65 Å
Sn: neighbours 6 O at 1.88–2.20 Å
S: neighbours 4 O at 1.42–1.51 Å
O: neighbours 0 to 1 S at 1.42–1.51 Å, 0 to 1 Zn at 1.85–2.29 Å, 0 to 1 Sn at 1.88–2.20 Å, 0 to 1 Si at 1.55–1.65 Å
Volume 458.6 Å³ per formula unit, formation energy -58.94 eV per formula unit

### ZrSnSiS2O12
Space group P1 (No. 1), 102 atoms in the conventional cell
Cell: a = 8.653 Å, b = 8.654 Å, c = 22.734 Å, α = 90.06 °, β = 90.32 °, γ = 119.95 °
Zr: neighbours 6 O at 1.91–2.26 Å
Si: neighbours 4 O at 1.60–1.63 Å
Sn: neighbours 6 O at 1.88–2.15 Å
S: neighbours 4 O at 1.45–1.48 Å
O: neighbours 0 to 1 S at 1.45–1.48 Å, 0 to 1 Zr at 1.91–2.26 Å, 0 to 1 Si at 1.60–1.63 Å, 0 to 1 Sn at 1.88–2.15 Å
Volume 245.9 Å³ per formula unit, formation energy -37.93 eV per formula unit

### Ti2Ta2Si3S3O24
Space group P1 (No. 1), 102 atoms in the conventional cell
Cell: a = 8.630 Å, b = 8.634 Å, c = 22.016 Å, α = 89.92 °, β = 89.72 °, γ = 60.07 °
Ta: neighbours 6 O at 1.82–2.23 Å
Ti: neighbours 6 O at 1.74–2.32 Å
Si: neighbours 4 O at 1.57–1.67 Å
S: neighbours 4 O at 1.42–1.52 Å
O: neighbours 0 to 1 S at 1.42–1.52 Å, 0 to 1 Ti at 1.74–2.32 Å, 0 to 1 Si at 1.57–1.67 Å, 0 to 1 Ta at 1.82–2.23 Å
Volume 473.9 Å³ per formula unit, formation energy -85.75 eV per formula unit

### Y3TaSiS5O24
Space group P1 (No. 1), 102 atoms in the conventional cell
Cell: a = 8.985 Å, b = 8.988 Å, c = 23.118 Å, α = 89.41 °, β = 89.91 °, γ = 60.09 °
Y: neighbours 6 O at 2.03–2.38 Å
Ta: neighbours 6 O at 1.79–2.12 Å
Si: neighbours 4 O at 1.56–1.75 Å
S: neighbours 4 O at 1.43–1.53 Å
O: neighbours 0 to 1 Si at 1.56–1.75 Å, 0 to 1 Y at 2.03–2.38 Å, 0 to 1 S at 1.43–1.53 Å, 0 to 1 Ta at 1.79–2.12 Å
Volume 539.4 Å³ per formula unit, formation energy -83.23 eV per formula unit